Relaxed crystal structures (computed, from a machine-learned potential, ±6 kJ/mol per atom)

Ni5Ge2P3
Space group Pbca (No. 61), 80 atoms in the conventional cell
Cell: a = 4.978 Å, b = 34.431 Å, c = 5.963 Å
Ni ×8 at 0.0539 0.2852 0.7936; neighbours 2 P at 2.23–2.28 Å, 4 Ge at 2.33–2.77 Å, 4 Ni at 2.54–2.91 Å
Ni ×8 at 0.4927 0.4752 0.7959; neighbours 6 P at 2.27–2.40 Å, 4 Ni at 2.55–2.98 Å
Ni ×8 at 0.9622 0.6741 0.8007; neighbours 2 P at 2.22–2.31 Å, 4 Ge at 2.42–2.49 Å, 4 Ni at 2.56–2.81 Å
Ni ×8 at 0.5057 0.4339 0.2107; neighbours 4 P at 2.22–2.37 Å, 2 Ge at 2.37–2.66 Å, 3 Ni at 2.53–2.85 Å
Ni ×8 at 0.9379 0.8699 0.6975; neighbours 3 P at 2.22–2.30 Å, 2 Ge at 2.35–2.46 Å, 4 Ni at 2.57–2.91 Å
Ge ×8 at 0.2541 0.2724 0.4131; neighbours 6 Ni at 2.33–2.77 Å
Ge ×8 at 0.2336 0.1221 0.9188; neighbours 6 Ni at 2.35–2.66 Å, 1 P at 2.68 Å
P ×8 at 0.6387 0.8271 0.5573; neighbours 6 Ni at 2.22–2.31 Å, 1 Ge at 2.68 Å
P ×8 at 0.8132 0.0228 0.5665; neighbours 6 Ni at 2.22–2.38 Å, 1 P at 2.56 Å
P ×8 at 0.7065 0.4266 0.5682; neighbours 5 Ni at 2.22–2.40 Å
Volume 127.8 Å³ per formula unit, formation energy -381 kJ/mol

PaNi2Ge
Space group Fm-3m (No. 225), 16 atoms in the conventional cell
Cell: a = 6.300 Å
Pa ×4 at 0.0000 0.5000 0.0000; neighbours 8 Ni at 2.73 Å, 6 Ge at 3.15 Å, 12 Pa at 4.46 Å
Ni ×8 at 0.7500 0.7500 0.2500; neighbours 4 Ge at 2.73 Å, 4 Pa at 2.73 Å
Ge ×4 at 0.0000 0.0000 0.0000; neighbours 8 Ni at 2.73 Å, 6 Pa at 3.15 Å
Volume 62.5 Å³ per formula unit, formation energy -189 kJ/mol
Same arrangement of atoms: MgThHg2, PmAu2In

U2NiPdGe2
Space group Pmc2_1 (No. 26), 12 atoms in the conventional cell
Cell: a = 4.303 Å, b = 7.360 Å, c = 6.965 Å
U ×2 at 0.0000 0.9490 0.5077; neighbours 2 Ni at 2.95–3.10 Å, 4 Pd at 2.97–3.19 Å, 6 Ge at 3.07–3.26 Å, 8 U at 3.56–4.88 Å
U ×2 at 0.5000 0.5441 0.4903; neighbours 4 Ni at 2.94–3.26 Å, 6 Ge at 2.95–3.08 Å, 2 Pd at 2.98–3.12 Å, 8 U at 3.54–4.88 Å
Ni ×2 at 0.0000 0.3280 0.3147; neighbours 4 Ge at 2.45–2.69 Å, 6 U at 2.94–3.26 Å
Ge ×2 at 0.0000 0.3533 0.6994; neighbours 2 Ni at 2.48–2.69 Å, 2 Pd at 2.56 Å, 6 U at 2.95–3.26 Å
Ge ×2 at 0.5000 0.1689 0.2958; neighbours 2 Ni at 2.45 Å, 2 Pd at 2.57–2.76 Å, 6 U at 3.00–3.08 Å
Pd ×2 at 0.5000 0.1658 0.6921; neighbours 4 Ge at 2.56–2.76 Å, 6 U at 2.97–3.19 Å
Volume 110.3 Å³ per formula unit, formation energy -366 kJ/mol

Pm2NiGe
Space group Fm-3m (No. 225), 16 atoms in the conventional cell
Cell: a = 7.063 Å
Pm ×8 at 0.2500 0.7500 0.2500; neighbours 4 Ni at 3.06 Å, 4 Ge at 3.06 Å, 6 Pm at 3.53 Å
Ni ×4 at 0.5000 0.5000 0.0000; neighbours 8 Pm at 3.06 Å
Ge ×4 at 0.5000 0.5000 0.5000; neighbours 8 Pm at 3.06 Å
Volume 88.1 Å³ per formula unit, formation energy -211 kJ/mol
Same arrangement of atoms: Sc2PdAl, Ca2HgPb, BeRu2As, Ac2ZnGa

Pr3Ni4Ge4
Space group Immm (No. 71), 22 atoms in the conventional cell
Cell: a = 4.114 Å, b = 4.140 Å, c = 23.818 Å
Pr ×2 at 0.5000 0.0000 0.0000; neighbours 4 Ge at 3.14 Å, 8 Ni at 3.15 Å, 8 Pr at 4.11–4.14 Å
Pr ×4 at 0.0000 0.0000 0.3511; neighbours 7 Ni at 3.13–3.61 Å, 8 Ge at 3.14–3.18 Å, 6 Pr at 4.11–4.14 Å
Ni ×4 at 0.0000 0.5000 0.0498; neighbours 1 Ni at 2.37 Å, 2 Ge at 2.39 Å, 6 Pr at 3.13–3.15 Å
Ni ×4 at 0.0000 0.0000 0.1995; neighbours 5 Ge at 2.38 Å, 5 Pr at 3.16–3.61 Å
Ge ×4 at 0.5000 0.0000 0.2502; neighbours 4 Ni at 2.38 Å, 4 Pr at 3.16 Å
Ge ×4 at 0.0000 0.0000 0.0997; neighbours 3 Ni at 2.38 Å, 6 Pr at 3.14 Å
Volume 202.8 Å³ per formula unit, formation energy -780 kJ/mol

Pr2Ni3Ge5
Space group Ibam (No. 72), 40 atoms in the conventional cell
Cell: a = 9.780 Å, b = 11.697 Å, c = 5.904 Å
Pr ×8 at 0.7366 0.1320 0.5000; neighbours 10 Ge at 2.94–3.21 Å, 7 Ni at 3.11–3.39 Å, 4 Pr at 4.05–4.27 Å
Ni ×4 at 0.5000 0.5000 0.2500; neighbours 6 Ge at 2.43–2.75 Å, 2 Ni at 2.95 Å, 4 Pr at 3.35 Å
Ni ×8 at 0.3905 0.8651 0.0000; neighbours 5 Ge at 2.34–2.41 Å, 5 Pr at 3.11–3.39 Å
Ge ×4 at 0.5000 0.0000 0.7500; neighbours 4 Ni at 2.41 Å, 4 Pr at 3.15 Å
Ge ×8 at 0.5000 0.7347 0.2500; neighbours 3 Ni at 2.38–2.75 Å, 2 Ge at 2.62 Å, 4 Pr at 3.16–3.20 Å
Ge ×8 at 0.1541 0.8977 0.0000; neighbours 3 Ni at 2.34–2.43 Å, 2 Ge at 2.62 Å, 4 Pr at 2.94–3.21 Å
Volume 168.9 Å³ per formula unit, formation energy -724 kJ/mol

PrNi2Ge2
Space group I4/mmm (No. 139), 10 atoms in the conventional cell
Cell: a = 4.106 Å, c = 9.850 Å
Pr ×2 at 0.0000 0.0000 0.0000; neighbours 10 Ge at 3.18–3.64 Å, 8 Ni at 3.21 Å, 4 Pr at 4.11 Å
Ni ×4 at 0.0000 0.5000 0.7500; neighbours 4 Ge at 2.37 Å, 4 Ni at 2.90 Å, 4 Pr at 3.21 Å
Ge ×4 at 0.0000 0.0000 0.6308; neighbours 4 Ni at 2.37 Å, 1 Ge at 2.58 Å, 5 Pr at 3.18–3.64 Å
Volume 83.0 Å³ per formula unit, formation energy -378 kJ/mol
Same arrangement of atoms: TbNi2Si2, UNi2Ge2, LaCu2Si2, UCu2Ge2

Pr3NiGe2
Space group Pnma (No. 62), 24 atoms in the conventional cell
Cell: a = 11.806 Å, b = 4.263 Å, c = 11.506 Å
Pr ×4 at 0.5556 0.7500 0.8746; neighbours 1 Ni at 2.92 Å, 5 Ge at 3.06–3.28 Å, 11 Pr at 3.82–4.26 Å
Pr ×4 at 0.7179 0.7500 0.1985; neighbours 2 Ni at 2.91 Å, 5 Ge at 3.06–3.67 Å, 10 Pr at 3.52–4.26 Å
Pr ×4 at 0.8808 0.7500 0.9419; neighbours 3 Ni at 3.04–3.06 Å, 5 Ge at 3.04–3.13 Å, 9 Pr at 3.52–4.26 Å
Ni ×4 at 0.6277 0.7500 0.6320; neighbours 3 Ge at 2.54 Å, 6 Pr at 2.91–3.06 Å
Ge ×4 at 0.9772 0.7500 0.1869; neighbours 2 Ni at 2.54 Å, 7 Pr at 3.04–3.13 Å
Ge ×4 at 0.8038 0.7500 0.5047; neighbours 1 Ni at 2.54 Å, 8 Pr at 3.09–3.67 Å
Volume 144.8 Å³ per formula unit, formation energy -481 kJ/mol